Lowest-energy products of mixtures of solids, 0 K (computed)

2 Cr2S3 + 3 Hf → 4 Cr + 3 HfS2   -6.84 ± 0.4 eV
2 In2Se3 + 3 Th → 4 In + 3 ThSe2   -11.60 ± 0.5 eV
ReS2 + 4 Rb → Re + 2 Rb2S   -5.43 ± 0.2 eV
UF6 + ZrF4: no products of lower energy found

* * *

6 HBr + 2 Rh ⟶ 3 H2 + 2 RhBr3   -67 ± 70 kJ/mol
CdI2 + Ta: no products of lower energy found
HfO2 + Os: no products of lower energy found
Y2S3 + Pt: no products of lower energy found
Ge3N4 + AlN: no products of lower energy found
Gd2O3 + V: no products of lower energy found